Relaxed crystal structure (computed, from a machine-learned potential, ±0.05 eV per atom)

MgTi
Space group Cm (No. 8), 12 atoms in the conventional cell
Cell: a = 10.949 Å, b = 2.975 Å, c = 7.415 Å, β = 104.42 °
Mg ×2 at 0.8898 0.5000 0.2750; neighbours 7 Mg at 2.95–3.14 Å, 5 Ti at 3.08–3.29 Å
Mg ×2 at 0.6660 0.0000 0.3246; neighbours 7 Mg at 2.95–3.12 Å, 5 Ti at 3.08–3.24 Å
Mg ×2 at 0.5582 0.5000 0.6217; neighbours 6 Ti at 2.93–3.02 Å, 6 Mg at 2.98–3.14 Å
Ti ×2 at 0.9954 0.0000 0.9835; neighbours 7 Ti at 2.85–2.99 Å, 5 Mg at 2.93–3.12 Å
Ti ×2 at 0.8348 0.5000 0.6911; neighbours 6 Ti at 2.85–2.98 Å, 6 Mg at 2.94–3.29 Å
Ti ×2 at 0.7224 0.0000 0.9374; neighbours 7 Ti at 2.86–2.99 Å, 5 Mg at 2.97–3.09 Å
Volume 39.0 Å³ per formula unit, formation energy 0.24 eV per formula unit